# Mixtures of solids and their lowest-energy products at 0 K (computed, from a machine-learned potential)

FeBr3 + GdBr3: no products of lower energy found
27 HfI4 + 36 Sc = 16 Hf + 11 HfI3 + 3 Sc12I25   -1114 ± 18 kcal/mol
3 FeF2 + 2 Sc = 3 Fe + 2 ScF3   -278 ± 5 kcal/mol
NaBr + W: no products of lower energy found
ReO2 + MgO: no products of lower energy found
3 PtF4 + 4 Dy = 3 Pt + 4 DyF3   -1191 ± 9 kcal/mol
RhF3 + Ho = Rh + HoF3   -256 ± 2 kcal/mol
NiI2 + Hg2I2: no products of lower energy found
3 CdBr2 + 2 Ac = 3 Cd + 2 AcBr3   -221 ± 5 kcal/mol
PdF4 + WF6: no products of lower energy found

3 FeBr2 + 2 Tb ⟶ 3 Fe + 2 TbBr3
Formation energies (kcal/mol): FeBr2 -56; Tb 0; Fe 0; TbBr3 -187.
ΔE = 3×(0) + 2×(-187) − 3×(-56) − 2×(0) = -206 ± 5 kcal/mol

20 PdTe + 10 NiTe ⟶ Ni3Te4 + 6 PdTe2 + 7 NiPd2Te2
Formation energies (kcal/mol): PdTe -17.93; NiTe -13.14; Ni3Te4 -47.81; PdTe2 -25.44; NiPd2Te2 -43.93.
ΔE = 1×(-47.81) + 6×(-25.44) + 7×(-43.93) − 20×(-17.93) − 10×(-13.14) ≈ -18 ± 30 kcal/mol

CuSe + Ce2Se3 ⟶ CeSe2 + CuCeSe2
Formation energies (kcal/mol): CuSe -10.0; Ce2Se3 -259.4; CeSe2 -135.9; CuCeSe2 -142.6.
ΔE = 1×(-135.9) + 1×(-142.6) − 1×(-10.0) − 1×(-259.4) ≈ -9 ± 5 kcal/mol

NaCl + CuCl2: no products of lower energy found

2 FeBr2 + Pa ⟶ 2 Fe + PaBr4   -350 ± 13 kJ/mol
Gd2O3 + 9 Mg ⟶ 2 Mg3Gd + 3 MgO   -45 ± 30 kJ/mol
Gd2O3 + Rh: no products of lower energy found
YI3 + Ti: no products of lower energy found
MgSe + Y ⟶ Mg + YSe   -99 ± 11 kJ/mol
2 FeSe + USe3 ⟶ FeSe2 + FeUSe3   -49 ± 20 kJ/mol
2 SnSe + Hf ⟶ 2 Sn + HfSe2   -253 ± 18 kJ/mol
3 MoTe2 + 6 Tl ⟶ Tl5Te3 + Mo3TlTe3   -114 ± 60 kJ/mol

# Fe bromides (±0.03 eV per atom of the compound)

compound: FeBr2, FeBr3
Br per Fe: 2.00, 3.00
formation energy per Fe (eV): -2.43, -2.62
formation energy per Br (eV): -1.21, -0.87

# Mixtures of solids and their lowest-energy products at 0 K

FeBr3 + TlBr3: no products of lower energy found

Cr2O3 + 2 Ce = 2 Cr + Ce2O3
Formation energies (kcal/mol): Cr2O3 -271; Ce 0; Cr 0; Ce2O3 -433.
ΔE = 2×(0) + 1×(-433) − 1×(-271) − 2×(0) = -162 ± 3 kcal/mol

CeBr3 + Pd: no products of lower energy found

NaBr + W: no products of lower energy found

EuN + La = Eu + LaN
Formation energies (kcal/mol): EuN -57; La 0; Eu 0; LaN -65.
ΔE = 1×(0) + 1×(-65) − 1×(-57) − 1×(0) = -8 ± 6 kcal/mol

La2Se3 + Pu = 2 LaSe + PuSe
Formation energies (kcal/mol): La2Se3 -265.5; Pu 0.0; LaSe -102.0; PuSe -88.3.
ΔE = 2×(-102.0) + 1×(-88.3) − 1×(-265.5) − 1×(0.0) ≈ -27 ± 5 kcal/mol

EuCl2 + Ru: no products of lower energy found

Yb2O3 + GeO2: no products of lower energy found

3 FeBr2 + 2 Ac ⟶ 3 Fe + 2 AcBr3
Formation energies (kcal/mol): FeBr2 −56; Ac 0; Fe 0; AcBr3 −220.
ΔE = 3×(0) + 2×(−220) − 3×(−56) − 2×(0) = −272 ± 5 kcal/mol

Bi2S3 + 6 K ⟶ 2 Bi + 3 K2S
Formation energies (kcal/mol): Bi2S3 −34.4; K 0.0; Bi 0.0; K2S −86.7.
ΔE = 2×(0.0) + 3×(−86.7) − 1×(−34.4) − 6×(0.0) ≈ −226 ± 9 kcal/mol

3 Tc2O7 + 14 Er ⟶ 6 Tc + 7 Er2O3
Formation energies (kcal/mol): Tc2O7 −253.2; Er 0.0; Tc 0.0; Er2O3 −454.0.
ΔE = 6×(0.0) + 7×(−454.0) − 3×(−253.2) − 14×(0.0) ≈ −2418 ± 18 kcal/mol

# Reactions of solids, 0 K

FeBr3 + SeBr4 -> FeSeBr7
Formation energies (kcal/mol): FeBr3 -60; SeBr4 -12; FeSeBr7 -74.
ΔE = 1×(-74) − 1×(-60) − 1×(-12) = -2 ± 6 kcal/mol

2 GeO2 + CaO -> CaGe2O5
Formation energies (kcal/mol): GeO2 -138.6; CaO -151.8; CaGe2O5 -450.8.
ΔE = 1×(-450.8) − 2×(-138.6) − 1×(-151.8) ≈ -22 ± 3 kcal/mol

2 SiO2 + 3 Ag2O -> Ag6Si2O7
Formation energies (kcal/mol): SiO2 -220.3; Ag2O -8.3; Ag6Si2O7 -464.7.
ΔE = 1×(-464.7) − 2×(-220.3) − 3×(-8.3) ≈ 1 ± 6 kcal/mol

Rb2O + MgO -> Rb2MgO2
Formation energies (kcal/mol): Rb2O -77.4; MgO -144.3; Rb2MgO2 -222.1.
ΔE = 1×(-222.1) − 1×(-77.4) − 1×(-144.3) ≈ 0 ± 1.9 kcal/mol

Nb2O5 + 3 Eu2O3 -> 2 Eu3NbO7
Formation energies (kcal/mol): Nb2O5 -458.6; Eu2O3 -398.4; Eu3NbO7 -855.1.
ΔE = 2×(-855.1) − 1×(-458.6) − 3×(-398.4) ≈ -56 ± 8 kcal/mol

4 NiO + ZnO -> ZnNi4O5
Formation energies (kcal/mol): NiO -57; ZnO -84; ZnNi4O5 -308.
ΔE = 1×(-308) − 4×(-57) − 1×(-84) = 4 ± 4 kcal/mol

Fe2O3 + 4 Na2O -> Na8Fe2O7
Formation energies (kcal/mol): Fe2O3 -198; Na2O -99; Na8Fe2O7 -658.
ΔE = 1×(-658) − 1×(-198) − 4×(-99) = -64 ± 7 kcal/mol

SrO + Gd2O3 -> SrGd2O4
Formation energies (kcal/mol): SrO -141.8; Gd2O3 -439.6; SrGd2O4 -581.2.
ΔE = 1×(-581.2) − 1×(-141.8) − 1×(-439.6) ≈ 0 ± 3 kcal/mol

# Relaxed crystal structures (±0.03 eV per atom)

K2HgGaBr6
Space group Fm-3m (No. 225), 40 atoms in the conventional cell
Cell: a = 10.747 Å
K ×8 at 0.2500 0.2500 0.7500
Ga ×4 at 0.0000 0.5000 0.5000
Hg ×4 at 0.0000 0.0000 0.5000
Br ×24 at 0.7383 0.0000 0.5000
Volume 310.3 Å³ per formula unit, formation energy -11.54 eV per formula unit
Same arrangement of atoms: K2LiYF6, Ba2ErNbO6, Sr2CeBiO6, ZnEu2NbO6

Na2HgGaBr6
Space group Fm-3m (No. 225), 40 atoms in the conventional cell
Cell: a = 10.699 Å
Na ×8 at 0.7500 0.7500 0.2500
Ga ×4 at 0.5000 0.0000 0.0000
Hg ×4 at 0.5000 0.0000 0.5000
Br ×24 at 0.7388 0.0000 0.0000
Volume 306.2 Å³ per formula unit, formation energy -9.57 eV per formula unit

InGaBr4
Space group P2/c (No. 13), 24 atoms in the conventional cell
Cell: a = 8.706 Å, b = 7.300 Å, c = 12.994 Å, β = 106.46 °
In ×2 at 0.0000 0.8676 0.2500
In ×2 at 0.5000 0.4018 0.2500
Ga ×4 at 0.7846 0.7144 0.5457
Br ×4 at 0.3454 0.0719 0.3743
Br ×4 at 0.2902 0.4219 0.9152
Br ×4 at 0.6981 0.7635 0.3603
Br ×4 at 0.9408 0.2394 0.3929
Volume 198.0 Å³ per formula unit, formation energy -5.70 eV per formula unit

KGaBr4
Space group R3c (No. 161), 108 atoms in the conventional cell
Cell: a = 21.696 Å, c = 8.754 Å
K ×18 at 0.1239 0.6589 0.7718
Ga ×18 at 0.8589 0.3233 0.4523
Br ×18 at 0.7541 0.3001 0.3323
Br ×18 at 0.9462 0.3459 0.2697
Br ×18 at 0.8433 0.2259 0.5963
Br ×18 at 0.8942 0.4190 0.6183
Volume 198.2 Å³ per formula unit, formation energy -8.38 eV per formula unit

K2NaGaBr6
Space group Fm-3m (No. 225), 40 atoms in the conventional cell
Cell: a = 10.622 Å
K ×8 at 0.2500 0.2500 0.2500
Na ×4 at 0.5000 0.5000 0.0000
Ga ×4 at 0.0000 0.5000 0.0000
Br ×24 at 0.7358 0.0000 0.0000
Volume 299.6 Å³ per formula unit, formation energy -14.91 eV per formula unit
Same arrangement of atoms: Sr2ZrTiO6, Eu2HfTiO6, Eu2FeHfO6, Rb2AgDyCl6

K2TlGaBr6
Space group Fm-3m (No. 225), 40 atoms in the conventional cell
Cell: a = 11.105 Å
K ×8 at 0.2500 0.2500 0.7500
Tl ×4 at 0.5000 0.0000 0.0000
Ga ×4 at 0.5000 0.5000 0.0000
Br ×24 at 0.2261 0.5000 0.5000
Volume 342.4 Å³ per formula unit, formation energy -12.59 eV per formula unit
Same arrangement of atoms: Cs2RbAsF6, Rb2AgInCl6, Rb2NaFeF6, Sr2PrTaO6

La3GaBr3
Space group Pm-3m (No. 221), 7 atoms in the conventional cell
Cell: a = 6.074 Å
La ×3 at 0.5000 0.0000 0.0000
Ga ×1 at 0.0000 0.0000 0.0000
Br ×3 at 0.5000 0.5000 0.0000
Volume 224.1 Å³ per formula unit, formation energy -10.86 eV per formula unit

La10Ga5Br4
Space group I4/mcm (No. 140), 76 atoms in the conventional cell
Cell: a = 8.146 Å, c = 32.362 Å
La ×16 at 0.3326 0.8326 0.2969
La ×16 at 0.8289 0.3289 0.0724
La ×8 at 0.0000 0.0000 0.1528
Ga ×16 at 0.6218 0.8782 0.3653
Ga ×4 at 0.5000 0.5000 0.2500
Br ×8 at 0.5000 0.5000 0.0553
Br ×8 at 0.8572 0.3572 0.5000
Volume 536.9 Å³ per formula unit, formation energy -20.00 eV per formula unit
Same arrangement of atoms: Ce10Ga5Br4